Relaxed crystal structure (calculated, ±0.03 eV/atom)

### Tl2Sn2S5
Space group C2/c (No. 15), 36 atoms in the conventional cell
Cell: a = 11.068 Å, b = 7.646 Å, c = 11.435 Å, β = 108.30 °
Tl ×8; neighbours 7 S at 3.05–3.59 Å
Sn ×8; neighbours 5 S at 2.41–2.61 Å
S ×4; neighbours 2 Sn at 2.46 Å, 4 Tl at 3.56–3.59 Å
S ×8; neighbours 2 Sn at 2.44–2.54 Å, 2 Tl at 3.05–3.23 Å
S ×8; neighbours 2 Sn at 2.41–2.61 Å, 3 Tl at 3.15–3.27 Å
Volume 229.7 Å³ per formula unit, formation energy -0.466 eV/atom